# Crystal structures (computed, ±1.2 kcal/mol per atom)

### Fe3BO6
Space group Pnma (No. 62), 40 atoms in the conventional cell
Cell: a = 9.988 Å, b = 8.496 Å, c = 4.432 Å
Fe ×4 at 0.5892 0.2500 0.9766
Fe ×8 at 0.1282 0.9349 0.0175
B ×4 at 0.2178 0.7500 0.5878
O ×4 at 0.9189 0.2500 0.2751
O ×8 at 0.4656 0.9178 0.2644
O ×4 at 0.2807 0.2500 0.7640
O ×8 at 0.2139 0.3884 0.2347
Volume 94.0 Å³ per formula unit, formation energy -455 kcal/mol

### Li3MnTi2O6
Space group P-1 (No. 2), 24 atoms in the conventional cell
Cell: a = 5.901 Å, b = 6.640 Å, c = 6.729 Å, α = 95.29 °, β = 102.65 °, γ = 116.38 °
Li ×2 at 0.7516 0.0003 0.5024
Li ×2 at 0.7555 0.3388 0.8446
Li ×2 at 0.2588 0.3414 0.8437
Ti ×2 at 0.0014 0.8341 0.8258
Ti ×2 at 0.4924 0.8292 0.8253
Mn ×1 at 0.5000 0.5000 0.5000
Mn ×1 at 0.0000 0.5000 0.5000
O ×2 at 0.6287 0.6054 0.8395
O ×2 at 0.1437 0.5998 0.8394
O ×2 at 0.6144 0.9231 0.1477
O ×2 at 0.1328 0.9264 0.1453
O ×2 at 0.6090 0.2327 0.4672
O ×2 at 0.1105 0.2359 0.4713
Volume 112.5 Å³ per formula unit, formation energy -748 kcal/mol

### Mn2PO5
Space group Pnma (No. 62), 32 atoms in the conventional cell
Cell: a = 7.593 Å, b = 6.308 Å, c = 7.760 Å
Mn ×4 at 0.5000 0.5000 0.5000
Mn ×4 at 0.6393 0.7500 0.8230
P ×4 at 0.6366 0.2500 0.8314
O ×4 at 0.5192 0.7500 0.0503
O ×4 at 0.5912 0.2500 0.3896
O ×8 at 0.6338 0.4483 0.7128
O ×4 at 0.6888 0.7500 0.4294
Volume 92.9 Å³ per formula unit, formation energy -436 kcal/mol

### KTl3
Space group P6_3/mmc (No. 194), 8 atoms in the conventional cell
Cell: a = 7.285 Å, c = 5.267 Å
K ×2 at 0.6667 0.3333 0.2500
Tl ×6 at 0.8468 0.1532 0.7500
Volume 121.1 Å³ per formula unit, formation energy -9 kcal/mol

# Crystal structure (±3 kJ/mol per atom)

### K2Al2O7
Space group Fmm2 (No. 42), 44 atoms in the conventional cell
Cell: a = 7.907 Å, b = 8.123 Å, c = 10.392 Å
K ×8 at 0.2775 0.5000 0.0154; neighbours 11 O at 2.82–3.37 Å
Al ×8 at 0.0000 0.6903 0.2349; neighbours 4 O at 1.68–1.86 Å
O ×8 at 0.0000 0.2589 0.0785; neighbours 1 Al at 1.68 Å, 4 K at 2.82–3.01 Å
O ×16 at 0.1850 0.8046 0.3003; neighbours 1 O at 1.36 Å, 1 Al at 1.86 Å, 3 K at 2.84–3.37 Å
O ×4 at 0.0000 0.5000 0.3018; neighbours 2 Al at 1.69 Å, 2 K at 2.83 Å
Volume 166.9 Å³ per formula unit, formation energy -1795 kJ/mol